Mixtures of solids and their lowest-energy products at 0 K (calculated)

2 Tl2Te3 + Sc2Te3 = 3 Te + 2 TlTe + 2 ScTlTe2
Formation energies (kcal/mol): Tl2Te3 -19.4; Sc2Te3 -165.0; Te 0.0; TlTe -9.8; ScTlTe2 -95.7.
ΔE = 3×(0.0) + 2×(-9.8) + 2×(-95.7) − 2×(-19.4) − 1×(-165.0) ≈ -7 ± 13 kcal/mol

ZnBr2 + Sr = Zn + SrBr2
Formation energies (kcal/mol): ZnBr2 -77; Sr 0; Zn 0; SrBr2 -170.
ΔE = 1×(0) + 1×(-170) − 1×(-77) − 1×(0) = -93 ± 1.8 kcal/mol

TlF + Na = Tl + NaF
Formation energies (kcal/mol): TlF -78; Na 0; Tl 0; NaF -138.
ΔE = 1×(0) + 1×(-138) − 1×(-78) − 1×(0) = -60 ± 1.4 kcal/mol

RuSe2 + 2 In = Ru + 2 InSe
Formation energies (kcal/mol): RuSe2 -39; In 0; Ru 0; InSe -29.
ΔE = 1×(0) + 2×(-29) − 1×(-39) − 2×(0) = -19 ± 4 kcal/mol

2 Hg2F2 + SnF2 = 3 Hg + HgSnF6
Formation energies (kcal/mol): Hg2F2 -117; SnF2 -163; Hg 0; HgSnF6 -416.
ΔE = 3×(0) + 1×(-416) − 2×(-117) − 1×(-163) = -19 ± 5 kcal/mol

3 TiO2 + 4 Lu = 3 Ti + 2 Lu2O3
Formation energies (kcal/mol): TiO2 -226.8; Lu 0.0; Ti 0.0; Lu2O3 -458.3.
ΔE = 3×(0.0) + 2×(-458.3) − 3×(-226.8) − 4×(0.0) ≈ -236 ± 6 kcal/mol


Al2Te3 + 6 Na -> 2 Al + 3 Na2Te   -165 ± 10 kcal/mol
BeS + MoS2: no products of lower energy found
Cs2Te + Zr: no products of lower energy found
KBr + SbBr3: no products of lower energy found
TbN + HoN: no products of lower energy found
Tb2Se3 + MoSe2: no products of lower energy found
ThF4 + Nb: no products of lower energy found
SmF3 + CeF4: no products of lower energy found
Sm2Se3 + Nd -> NdSe + 2 SmSe   -57 ± 5 kcal/mol
CaI2 + Eu -> Ca + EuI2   -5 ± 1.8 kcal/mol


GaN + CrN: no products of lower energy found
4 Tl2Te + 3 Ti = 8 Tl + Ti3Te4   -71 ± 13 kcal/mol
Ho2Se3 + Sn: no products of lower energy found
CaTe + Tl2Te: no products of lower energy found